# Crystal structures (calculated, machine-learned potential, ±5 kJ/mol per atom)

Ti2MnRh
Space group Fm-3m (No. 225), 16 atoms in the conventional cell
Cell: a = 6.065 Å
Ti ×8 at 0.2500 0.7500 0.2500; neighbours 4 Mn at 2.63 Å, 4 Rh at 2.63 Å, 6 Ti at 3.03 Å
Mn ×4 at 0.5000 0.0000 0.5000; neighbours 8 Ti at 2.63 Å, 6 Rh at 3.03 Å
Rh ×4 at 0.5000 0.5000 0.5000; neighbours 8 Ti at 2.63 Å, 6 Mn at 3.03 Å
Volume 55.8 Å³ per formula unit, formation energy -215 kJ/mol

---

MnRh2Tl
Space group Fm-3m (No. 225), 16 atoms in the conventional cell
Cell: a = 6.289 Å
Mn ×4 at 0.5000 0.0000 0.0000; neighbours 8 Rh at 2.72 Å, 6 Tl at 3.14 Å
Tl ×4 at 0.0000 0.0000 0.0000; neighbours 8 Rh at 2.72 Å, 6 Mn at 3.14 Å
Rh ×8 at 0.2500 0.2500 0.7500; neighbours 4 Tl at 2.72 Å, 4 Mn at 2.72 Å, 6 Rh at 3.14 Å
Volume 62.2 Å³ per formula unit, formation energy -86 kJ/mol

---

MnRh2Tl
Space group P4/mmm (No. 123), 4 atoms in the conventional cell
Cell: a = 3.152 Å, c = 6.246 Å
Mn ×1 at 0.5000 0.5000 0.0000; neighbours 8 Rh at 2.67 Å, 2 Tl at 3.12 Å, 4 Mn at 3.15 Å
Tl ×1 at 0.5000 0.5000 0.5000; neighbours 8 Rh at 2.78 Å, 2 Mn at 3.12 Å, 4 Tl at 3.15 Å
Rh ×2 at 0.0000 0.0000 0.2341; neighbours 4 Mn at 2.67 Å, 4 Tl at 2.78 Å, 6 Rh at 2.93–3.32 Å
Volume 62.1 Å³ per formula unit, formation energy -73 kJ/mol

---

TmMnRh2
Space group Fm-3m (No. 225), 16 atoms in the conventional cell
Cell: a = 6.399 Å
Tm ×4 at 0.0000 0.0000 0.0000; neighbours 8 Rh at 2.77 Å, 6 Mn at 3.20 Å, 12 Tm at 4.52 Å
Mn ×4 at 0.5000 0.5000 0.5000; neighbours 8 Rh at 2.77 Å, 6 Tm at 3.20 Å
Rh ×8 at 0.7500 0.2500 0.7500; neighbours 4 Tm at 2.77 Å, 4 Mn at 2.77 Å, 6 Rh at 3.20 Å
Volume 65.5 Å³ per formula unit, formation energy -251 kJ/mol

---

ZrMnRh2
Space group Fm-3m (No. 225), 16 atoms in the conventional cell
Cell: a = 6.313 Å
Zr ×4 at 0.5000 0.0000 0.0000; neighbours 8 Rh at 2.73 Å, 6 Mn at 3.16 Å
Mn ×4 at 0.0000 0.0000 0.0000; neighbours 8 Rh at 2.73 Å, 6 Zr at 3.16 Å
Rh ×8 at 0.7500 0.2500 0.2500; neighbours 4 Zr at 2.73 Å, 4 Mn at 2.73 Å, 6 Rh at 3.16 Å
Volume 62.9 Å³ per formula unit, formation energy -279 kJ/mol

---

MnRu3
Space group P6_3/mmc (No. 194), 8 atoms in the conventional cell
Cell: a = 5.341 Å, c = 4.218 Å
Mn ×2 at 0.6667 0.3333 0.2500; neighbours 12 Ru at 2.60–2.67 Å, 6 Mn at 3.74 Å
Ru ×6 at 0.8309 0.1691 0.7500; neighbours 4 Mn at 2.60–2.67 Å, 8 Ru at 2.63–2.71 Å
Volume 52.1 Å³ per formula unit, formation energy 9 kJ/mol


# Crystal structures (±0.05 eV per atom)

### MnRu2Sb
Space group Fm-3m (No. 225), 16 atoms in the conventional cell
Cell: a = 6.192 Å
Mn ×4 at 0.0000 0.0000 0.0000; neighbours 8 Ru at 2.68 Å, 6 Sb at 3.10 Å
Sb ×4 at 0.5000 0.5000 0.5000; neighbours 8 Ru at 2.68 Å, 6 Mn at 3.10 Å
Ru ×8 at 0.7500 0.7500 0.7500; neighbours 4 Sb at 2.68 Å, 4 Mn at 2.68 Å, 6 Ru at 3.10 Å
Volume 59.4 Å³ per formula unit, formation energy −0.90 eV per formula unit
Same arrangement of atoms: CrRu2Sn, TiRu2Sn, CoIrAl2, VNi2Al

### Mn2RuSi
Space group F-43m (No. 216), 16 atoms in the conventional cell
Cell: a = 5.787 Å
Mn ×4 at 0.5000 0.0000 0.5000; neighbours 4 Mn at 2.51 Å, 4 Si at 2.51 Å, 6 Ru at 2.89 Å
Mn ×4 at 0.7500 0.7500 0.7500; neighbours 4 Mn at 2.51 Å, 4 Ru at 2.51 Å, 6 Si at 2.89 Å
Si ×4 at 0.2500 0.7500 0.7500; neighbours 4 Ru at 2.51 Å, 10 Mn at 2.51–2.89 Å
Ru ×4 at 0.5000 0.5000 0.5000; neighbours 10 Mn at 2.51–2.89 Å, 4 Si at 2.51 Å
Volume 48.4 Å³ per formula unit, formation energy −1.49 eV per formula unit
Same arrangement of atoms: Mn2NiSb, Li2PtIn, Ti2CoGa, Na2CdPb

### MnRu2Si
Space group Fm-3m (No. 225), 16 atoms in the conventional cell
Cell: a = 5.875 Å
Mn ×4 at 0.0000 0.0000 0.0000; neighbours 8 Ru at 2.54 Å, 6 Si at 2.94 Å
Si ×4 at 0.5000 0.5000 0.5000; neighbours 8 Ru at 2.54 Å, 6 Mn at 2.94 Å
Ru ×8 at 0.7500 0.7500 0.7500; neighbours 4 Si at 2.54 Å, 4 Mn at 2.54 Å, 6 Ru at 2.94 Å
Volume 50.7 Å³ per formula unit, formation energy −1.92 eV per formula unit
Same arrangement of atoms: NbMo2W, Li2PdGe, TiTc2Al, ZrCrTc2

### MnRu2Sn
Space group Fm-3m (No. 225), 16 atoms in the conventional cell
Cell: a = 6.186 Å
Mn ×4 at 0.0000 0.0000 0.0000; neighbours 8 Ru at 2.68 Å, 6 Sn at 3.09 Å
Sn ×4 at 0.5000 0.0000 0.0000; neighbours 8 Ru at 2.68 Å, 6 Mn at 3.09 Å
Ru ×8 at 0.7500 0.7500 0.7500; neighbours 4 Sn at 2.68 Å, 4 Mn at 2.68 Å, 6 Ru at 3.09 Å
Volume 59.2 Å³ per formula unit, formation energy −0.87 eV per formula unit
Same arrangement of atoms: Er2TcCu, ScAu2Al, IrNiZn2, ScRu2Si

### Mn2RuSn
Space group F-43m (No. 216), 16 atoms in the conventional cell
Cell: a = 6.215 Å
Mn ×4 at 0.2500 0.7500 0.2500; neighbours 4 Sn at 2.69 Å, 4 Mn at 2.69 Å, 6 Ru at 3.11 Å
Mn ×4 at 0.0000 0.0000 0.5000; neighbours 4 Mn at 2.69 Å, 4 Ru at 2.69 Å, 6 Sn at 3.11 Å
Sn ×4 at 0.0000 0.0000 0.0000; neighbours 4 Ru at 2.69 Å, 10 Mn at 2.69–3.11 Å
Ru ×4 at 0.2500 0.7500 0.7500; neighbours 10 Mn at 2.69–3.11 Å, 4 Sn at 2.69 Å
Volume 60.0 Å³ per formula unit, formation energy −0.46 eV per formula unit
Same arrangement of atoms: Mn2CoGe, Li2CdTl, Tc2ReAl, Mg2WPb

### TaMnRu2
Space group Fm-3m (No. 225), 16 atoms in the conventional cell
Cell: a = 6.165 Å
Ta ×4 at 0.5000 0.5000 0.5000; neighbours 8 Ru at 2.67 Å, 6 Mn at 3.08 Å
Mn ×4 at 0.0000 0.0000 0.0000; neighbours 8 Ru at 2.67 Å, 6 Ta at 3.08 Å
Ru ×8 at 0.2500 0.7500 0.2500; neighbours 4 Mn at 2.67 Å, 4 Ta at 2.67 Å, 6 Ru at 3.08 Å
Volume 58.6 Å³ per formula unit, formation energy −1.37 eV per formula unit
Same arrangement of atoms: Dy2IrAg, Zr2TcRh, MgNbRu2, MgAu2Cd